## Crystal structures (computed, ±0.05 eV per atom)

### TbScO3
Space group Pnma (No. 62), 20 atoms in the conventional cell
Cell: a = 5.715 Å, b = 7.889 Å, c = 5.439 Å
Tb ×4 at 0.0613 0.2500 0.9815; neighbours 8 O at 2.24–2.84 Å
Sc ×4 at 0.5000 0.0000 0.0000; neighbours 6 O at 2.08–2.11 Å
O ×8 at 0.3053 0.0654 0.6918; neighbours 2 Sc at 2.08–2.10 Å, 3 Tb at 2.27–2.84 Å
O ×4 at 0.5540 0.7500 0.8752; neighbours 2 Sc at 2.11 Å, 2 Tb at 2.24–2.33 Å
Volume 61.3 Å³ per formula unit, formation energy -19.63 eV per formula unit

### Bi6N5O26
Space group P2_1/c (No. 14), 148 atoms in the conventional cell
Cell: a = 15.404 Å, b = 9.058 Å, c = 17.779 Å, β = 118.22 °
Bi ×4 at 0.0055 0.1748 0.5919; neighbours 8 O at 2.10–2.87 Å
Bi ×4 at 0.3433 0.1570 0.6603; neighbours 7 O at 2.06–2.72 Å
Bi ×4 at 0.1327 0.4844 0.5312; neighbours 4 O at 2.14–2.32 Å
Bi ×4 at 0.2366 0.2089 0.8311; neighbours 6 O at 2.08–2.88 Å
Bi ×4 at 0.3442 0.4779 0.7551; neighbours 6 O at 2.10–2.87 Å
Bi ×4 at 0.0973 0.5044 0.7251; neighbours 6 O at 2.09–2.80 Å
N ×4 at 0.1376 0.6811 0.3306; neighbours 3 O at 1.23–1.29 Å
N ×4 at 0.5655 0.2853 0.7887; neighbours 3 O at 1.23–1.28 Å
N ×4 at 0.2417 0.7738 0.5328; neighbours 3 O at 1.22–1.33 Å
N ×4 at 0.3861 0.2021 0.5107; neighbours 3 O at 1.24–1.27 Å
N ×4 at 0.0374 0.1712 0.3821; neighbours 3 O at 1.24–1.26 Å
O ×4 at 0.2326 0.4387 0.8263; neighbours 3 Bi at 2.08–2.60 Å
O ×4 at 0.3379 0.3832 0.6448; neighbours 2 Bi at 2.06–2.10 Å
O ×4 at 0.1715 0.0473 0.6453; neighbours 1 O at 1.35 Å, 2 Bi at 2.55–2.72 Å
O ×4 at 0.0096 0.4036 0.5562; neighbours 4 Bi at 2.18–2.80 Å
O ×4 at 0.3209 0.2433 0.7666; neighbours 3 Bi at 2.12–2.22 Å
O ×4 at 0.0925 0.2661 0.7134; neighbours 3 Bi at 2.10–2.28 Å
O ×4 at 0.1640 0.1593 0.5926; neighbours 1 O at 1.35 Å, 2 Bi at 2.44 Å
O ×4 at 0.1891 0.5293 0.6643; neighbours 3 Bi at 2.14–2.21 Å
O ×4 at 0.1711 0.6884 0.2802; neighbours 1 N at 1.23 Å
O ×4 at 0.1245 0.5622 0.3588; neighbours 1 N at 1.24 Å
O ×4 at 0.1143 0.8021 0.3543; neighbours 1 N at 1.29 Å, 2 Bi at 2.46–2.80 Å
O ×4 at 0.6472 0.2919 0.7923; neighbours 1 N at 1.23 Å
O ×4 at 0.5305 0.3907 0.8100; neighbours 1 N at 1.24 Å, 1 Bi at 2.68 Å
O ×4 at 0.5164 0.1651 0.7631; neighbours 1 N at 1.28 Å, 2 Bi at 2.42–2.87 Å
O ×4 at 0.2558 0.9045 0.5275; neighbours 1 N at 1.22 Å
O ×4 at 0.2976 0.6727 0.5393; neighbours 1 N at 1.22 Å
O ×4 at 0.1572 0.7369 0.5307; neighbours 1 N at 1.33 Å, 2 Bi at 2.32–2.55 Å
O ×4 at 0.2979 0.2113 0.4973; neighbours 1 N at 1.27 Å, 2 Bi at 2.69–2.74 Å
O ×4 at 0.4524 0.1698 0.5827; neighbours 1 N at 1.24 Å, 1 Bi at 2.63 Å
O ×4 at 0.4041 0.2275 0.4503; neighbours 1 N at 1.25 Å, 1 Bi at 2.51 Å
O ×4 at 0.9946 0.1660 0.4261; neighbours 1 N at 1.24 Å, 1 Bi at 2.87 Å
O ×4 at 0.0304 0.0633 0.3346; neighbours 1 N at 1.26 Å, 2 Bi at 2.67–2.71 Å
O ×4 at 0.0860 0.2823 0.3833; neighbours 1 N at 1.25 Å, 1 Bi at 2.88 Å
O ×4 at 0.4806 0.9870 0.0765; neighbours 1 O at 1.21 Å
O ×4 at 0.4374 0.9706 0.8752; neighbours 1 O at 1.21 Å
O ×4 at 0.3694 0.6215 0.9477
Volume 546.5 Å³ per formula unit, formation energy -19.45 eV per formula unit

### MgGa
Space group P-3m1 (No. 164), 4 atoms in the conventional cell
Cell: a = 3.161 Å, c = 9.187 Å
Mg ×2 at 0.3333 0.6667 0.6386; neighbours 3 Ga at 2.92 Å, 9 Mg at 3.13–3.16 Å
Ga ×2 at 0.6667 0.3333 0.8862; neighbours 3 Ga at 2.78 Å, 3 Mg at 2.92 Å
Volume 39.8 Å³ per formula unit, formation energy -0.03 eV per formula unit

* * *

## Crystal structure (±0.03 eV per atom)

### Pr2SbO5F
Space group P2_1 (No. 4), 36 atoms in the conventional cell
Cell: a = 6.955 Å, b = 6.572 Å, c = 10.068 Å, β = 93.91 °
Pr ×2 at 0.6255 0.2500 0.5354; neighbours 8 O at 2.38–3.25 Å, 2 F at 2.42–2.63 Å
Pr ×2 at 0.8753 0.0711 0.9646; neighbours 8 O at 2.38–3.22 Å, 2 F at 2.42–2.61 Å
Pr ×2 at 0.8663 0.8781 0.3379; neighbours 8 O at 2.42–3.07 Å, 2 F at 2.44–2.66 Å
Pr ×2 at 0.3664 0.9431 0.8379; neighbours 8 O at 2.42–3.10 Å, 2 F at 2.44–2.67 Å
Sb ×2 at 0.1107 0.3064 0.3224; neighbours 6 O at 1.93–2.05 Å
Sb ×2 at 0.6096 0.5154 0.8223; neighbours 6 O at 1.93–2.05 Å
O ×2 at 0.7001 0.8126 0.8233; neighbours 2 Sb at 2.04–2.05 Å, 2 Pr at 2.48 Å
O ×2 at 0.9495 0.2282 0.4639; neighbours 1 Sb at 1.94 Å, 3 Pr at 2.42–2.67 Å
O ×2 at 0.9589 0.0809 0.7294; neighbours 1 Sb at 1.93 Å, 4 Pr at 2.42–3.13 Å
O ×2 at 0.7992 0.5092 0.6769; neighbours 2 Sb at 2.04–2.05 Å, 2 Pr at 2.48 Å
O ×2 at 0.4487 0.5931 0.9642; neighbours 1 Sb at 1.94 Å, 3 Pr at 2.42–2.67 Å
O ×2 at 0.3087 0.3943 0.4587; neighbours 1 Sb at 1.96 Å, 3 Pr at 2.38–2.47 Å
O ×2 at 0.4142 0.6152 0.6866; neighbours 1 Sb at 1.97 Å, 4 Pr at 2.40–3.25 Å
O ×2 at 0.9154 0.2085 0.1860; neighbours 1 Sb at 1.97 Å, 4 Pr at 2.40–3.22 Å
O ×2 at 0.5372 0.2422 0.7696; neighbours 1 Sb at 1.93 Å, 4 Pr at 2.42–3.17 Å
O ×2 at 0.1922 0.9267 0.0419; neighbours 1 Sb at 1.96 Å, 3 Pr at 2.38–2.48 Å
F ×2 at 0.6745 0.5421 0.3956; neighbours 4 Pr at 2.42–2.66 Å
F ×2 at 0.1731 0.2784 0.8956; neighbours 4 Pr at 2.42–2.67 Å
Volume 114.8 Å³ per formula unit, formation energy -28.45 eV per formula unit